Crystal structures (calculated, from a machine-learned potential, ±0.05 eV per atom)

YPdGa2
Space group Cmcm (No. 63), 16 atoms in the conventional cell
Cell: a = 4.368 Å, b = 10.055 Å, c = 6.559 Å
Y ×4 at 0.0000 0.4136 0.2500
Ga ×8 at 0.0000 0.1293 0.4469
Pd ×4 at 0.5000 0.2016 0.2500
Volume 72.0 Å³ per formula unit, formation energy −3.58 eV per formula unit

Y6Pd5Ga17
Space group C2/m (No. 12), 56 atoms in the conventional cell
Cell: a = 15.617 Å, b = 4.195 Å, c = 15.618 Å, β = 104.15 °
Y ×4 at 0.2535 0.0000 0.2492
Y ×4 at 0.4091 0.0000 0.0936
Y ×4 at 0.3996 0.5000 0.5976
Ga ×4 at 0.1731 0.0000 0.0438
Ga ×4 at 0.1769 0.5000 0.5407
Ga ×4 at 0.4618 0.0000 0.3222
Ga ×4 at 0.4533 0.5000 0.8280
Ga ×4 at 0.2399 0.5000 0.3939
Ga ×4 at 0.2310 0.0000 0.8965
Ga ×4 at 0.1087 0.5000 0.2653
Ga ×4 at 0.1008 0.0000 0.7641
Ga ×2 at 0.5000 0.0000 0.5000
Pd ×4 at 0.4066 0.5000 0.4041
Pd ×4 at 0.3935 0.0000 0.8963
Pd ×2 at 0.5000 0.5000 0.0000
Volume 496.1 Å³ per formula unit, formation energy −22.07 eV per formula unit